## Relaxed crystal structures (calculated, ±0.05 eV/atom)

K3Ca2Mg10H4Si16O48
Space group P1 (No. 1), 83 atoms in the conventional cell
Cell: a = 8.557 Å, b = 8.843 Å, c = 14.498 Å, α = 80.64 °, β = 84.34 °, γ = 68.46 °
K: neighbours 10 to 12 O at 2.52–3.50 Å
Ca: neighbours 7 O at 2.29–2.91 Å
Mg: neighbours 4 to 6 O at 1.92–2.36 Å
Si: neighbours 3 to 5 O at 1.58–1.81 Å, 0 to 1 Si at 2.54 Å, 0 to 1 H at 1.48 Å
H: neighbours 0 to 1 Si at 1.48 Å, 0 to 1 O at 0.97 Å
O: neighbours 0 to 2 Si at 1.58–1.81 Å, 0 to 2 Mg at 1.92–2.36 Å, 0 to 2 K at 2.52–3.50 Å, 0 to 1 O at 1.32–1.48 Å, 0 to 1 Ca at 2.29–2.91 Å, 0 to 1 H at 0.97 Å
Volume 1006.0 Å³ per formula unit, formation energy -2.672 eV/atom

K2CaMg5H2Si8O24
Space group C2 (No. 5), 84 atoms in the conventional cell
Cell: a = 10.146 Å, b = 18.012 Å, c = 5.255 Å, β = 105.51 °
K ×2 at 0.0000 0.4958 0.0000; neighbours 10 O at 2.66–3.13 Å
K ×2 at 0.0000 0.2845 0.5000; neighbours 10 O at 2.59–3.55 Å
Ca ×2 at 0.5000 0.2208 0.5000; neighbours 8 O at 2.38–2.73 Å
Mg ×2 at 0.0000 0.0895 0.5000; neighbours 6 O at 2.02–2.10 Å
Mg ×2 at 0.5000 0.4117 0.5000; neighbours 6 O at 2.05–2.07 Å
Mg ×2 at 0.0000 0.1810 0.0000; neighbours 6 O at 2.01–2.18 Å
Mg ×2 at 0.5000 0.3224 0.0000; neighbours 6 O at 2.03–2.14 Å
Mg ×2 at 0.0000 0.0016 0.0000; neighbours 6 O at 2.04–2.08 Å
Si ×4 at 0.2842 0.1713 0.8128; neighbours 4 O at 1.59–1.69 Å
Si ×4 at 0.7784 0.3287 0.8134; neighbours 4 O at 1.57–1.68 Å
Si ×4 at 0.2728 0.0860 0.3058; neighbours 4 O at 1.59–1.64 Å
Si ×4 at 0.7688 0.4164 0.3074; neighbours 4 O at 1.59–1.64 Å
H ×4 at 0.7016 0.4999 0.7667; neighbours 1 O at 0.95 Å
O ×4 at 0.3276 0.0008 0.3033; neighbours 2 Si at 1.63 Å, 1 K at 2.66 Å
O ×4 at 0.1102 0.0877 0.2211; neighbours 1 Si at 1.59 Å, 3 Mg at 2.07–2.18 Å
O ×4 at 0.6062 0.4142 0.2195; neighbours 1 Si at 1.59 Å, 3 Mg at 2.05–2.14 Å
O ×4 at 0.3462 0.1322 0.1120; neighbours 2 Si at 1.64–1.68 Å, 1 Ca at 2.73 Å, 1 K at 3.05 Å
O ×4 at 0.8347 0.3724 0.1016; neighbours 2 Si at 1.62–1.67 Å, 2 K at 2.80–2.92 Å
O ×4 at 0.1219 0.1653 0.7338; neighbours 1 Si at 1.59 Å, 2 Mg at 2.02–2.12 Å, 1 K at 2.61 Å
O ×4 at 0.6131 0.3278 0.7257; neighbours 1 Si at 1.62 Å, 2 Mg at 2.07 Å, 1 Ca at 2.39 Å
O ×4 at 0.3414 0.1158 0.6051; neighbours 2 Si at 1.63–1.69 Å, 1 Ca at 2.64 Å, 1 K at 3.13 Å
O ×4 at 0.8290 0.3873 0.6089; neighbours 2 Si at 1.62–1.68 Å, 2 K at 2.70–3.02 Å
O ×4 at 0.6040 0.4995 0.7171; neighbours 1 H at 0.95 Å, 3 Mg at 2.04–2.10 Å
O ×4 at 0.3650 0.2461 0.7968; neighbours 1 Si at 1.59 Å, 1 Mg at 2.03 Å, 1 Ca at 2.38 Å
O ×4 at 0.8520 0.2520 0.8174; neighbours 1 Si at 1.57 Å, 1 Mg at 2.01 Å, 2 K at 2.59–3.55 Å
Volume 462.7 Å³ per formula unit, formation energy -3.058 eV/atom

KCaH6N3
Space group P2_1/c (No. 14), 44 atoms in the conventional cell
Cell: a = 6.576 Å, b = 11.462 Å, c = 6.636 Å, β = 107.68 °
K ×4 at 0.7533 0.9121 0.8827; neighbours 6 N at 2.87–3.35 Å
Ca ×4 at 0.6647 0.2385 0.9135; neighbours 6 N at 2.45–2.55 Å
H ×4 at 0.5545 0.5840 0.9344; neighbours 1 N at 1.02 Å
H ×4 at 0.6530 0.4922 0.7170; neighbours 1 N at 1.02 Å
H ×4 at 0.7513 0.6643 0.9342; neighbours 1 N at 1.02 Å
H ×4 at 0.8571 0.4114 0.7707; neighbours 1 N at 1.02 Å
H ×4 at 0.9438 0.7113 0.7230; neighbours 1 N at 1.02 Å
H ×4 at 0.9532 0.0923 0.6684; neighbours 1 N at 1.02 Å
N ×4 at 0.5965 0.6699 0.9341; neighbours 2 H at 1.02 Å, 2 Ca at 2.48–2.55 Å, 2 K at 2.99–3.02 Å
N ×4 at 0.6991 0.4114 0.6842; neighbours 2 H at 1.02 Å, 2 Ca at 2.45–2.55 Å, 2 K at 2.87–2.94 Å
N ×4 at 0.9158 0.1661 0.7353; neighbours 2 H at 1.02 Å, 2 Ca at 2.45–2.52 Å, 2 K at 2.94–3.35 Å
Volume 119.1 Å³ per formula unit, formation energy -0.546 eV/atom